## Crystal structure (calculated, from a machine-learned potential, ±1.2 kcal/mol per atom)

ScAs
Space group Fm-3m (No. 225), 8 atoms in the conventional cell
Cell: a = 5.444 Å
Sc ×4 at 0.5000 0.0000 0.0000
As ×4 at 0.5000 0.5000 0.0000
Volume 40.3 Å³ per formula unit, formation energy −72 kcal/mol
Same arrangement of atoms: HfC, KGe, YbTe, CrC

* * *

## Polymorphs of Sc3As2 (±0.8 kcal/mol)

a) Pnma, 100.4 Å³ per formula unit, relative energy 0.0 kcal/mol
   Sc: 5 As at 2.74–3.08 Å, 11 Sc at 3.27–3.87 Å
   Sc: 5 As at 2.67–2.81 Å, 10 Sc at 3.13–3.87 Å
   Sc: 5 As at 2.67–2.80 Å, 9 Sc at 3.13–3.87 Å
   As: 8 Sc at 2.67–3.08 Å
   As: 7 Sc at 2.67–2.80 Å

b) Pnma, 100.8 Å³ per formula unit, relative energy 0.6 kcal/mol
   Sc: 5 As at 2.74–2.77 Å, 11 Sc at 3.41–3.90 Å
   Sc: 5 As at 2.68–2.79 Å, 9 Sc at 3.15–3.80 Å
   Sc: 5 As at 2.73–3.22 Å, 10 Sc at 3.15–3.90 Å
   As: 8 Sc at 2.77–3.22 Å
   As: 7 Sc at 2.68–2.75 Å

c) P4/m, 101.2 Å³ per formula unit, relative energy 5.3 kcal/mol
   Sc: 5 As at 2.62–2.83 Å, 10 Sc at 3.08–4.21 Å
   Sc: 5 As at 2.70–2.79 Å, 10 Sc at 3.15–3.83 Å
   Sc: 6 As at 2.74–3.02 Å, 10 Sc at 3.48–4.21 Å
   Sc: 4 As at 2.67 Å, 10 Sc at 3.15–3.83 Å
   Sc: 4 As at 2.89 Å, 10 Sc at 3.08–3.83 Å
   As: 7 Sc at 2.62–2.79 Å
   As: 8 Sc at 2.70–3.02 Å

* * *

## Polymorphs of ScAs (±1.3 kJ/mol)

a) Fm-3m, 40.3 Å³ per formula unit, energy above the lowest 0.0 kJ/mol; a = 5.444 Å
   Sc (0.500, 0.000, 0.000): 6 As at 2.72 Å, 12 Sc at 3.85 Å
   As (0.500, 0.500, 0.000): 6 Sc at 2.72 Å
b) Amm2, 39.1 Å³ per formula unit, energy above the lowest 87.6 kJ/mol; a = 3.583 Å, b = 4.015 Å, c = 5.431 Å
   Sc (0.500, 0.500, 0.497): 8 As at 2.69–3.28 Å, 8 Sc at 3.38–4.02 Å
   As (0.000, 0.500, 0.003): 8 Sc at 2.69–3.28 Å

* * *

## Polymorphs of ScH4As2NO7 (±2 kcal/mol)

a) P2_1/c, 190.9 Å³ per formula unit, relative energy 110.1 kcal/mol; a = 8.267 Å, b = 10.644 Å, c = 9.826 Å, β = 118.0 °
   Sc: 6 O at 1.99–2.25 Å
   As: 3 to 4 O at 1.65–1.86 Å
   H: 0 to 1 O at 0.98–0.99 Å, 0 to 1 N at 1.04 Å
   N: 1 H at 1.04 Å
   O: 0 to 1 H at 0.98–0.99 Å, 1 As at 1.65–1.86 Å, 0 to 1 Sc at 1.99–2.25 Å

b) P2_1/c, 175.3 Å³ per formula unit, relative energy 0.0 kcal/mol; a = 7.777 Å, b = 10.748 Å, c = 8.798 Å, β = 107.5 °
   Sc: 6 O at 2.02–2.12 Å
   As: 4 O at 1.64–1.75 Å
   H: 1 N at 1.02 Å
   N: 4 H at 1.02 Å
   O: 1 to 2 As at 1.64–1.75 Å, 0 to 1 Sc at 2.02–2.12 Å

* * *

## Crystal structure (±0.03 eV/atom)

### Sc4BCl6
Space group Pbam (No. 55), 22 atoms in the conventional cell
Cell: a = 11.706 Å, b = 12.131 Å, c = 3.577 Å
Sc ×4; neighbours 2 B at 2.40 Å, 4 Cl at 2.59–2.62 Å
Sc ×4; neighbours 1 B at 2.32 Å, 5 Cl at 2.56–2.65 Å
B ×2; neighbours 6 Sc at 2.32–2.40 Å
Cl ×4; neighbours 3 Sc at 2.62–2.65 Å
Cl ×4; neighbours 3 Sc at 2.56–2.60 Å
Cl ×4; neighbours 3 Sc at 2.56–2.59 Å
Volume 254.0 Å³ per formula unit, formation energy -2.013 eV/atom

* * *

## Polymorphs of KScB4H16 (±7 meV/atom)

1) P2_1, 223.1 Å³ per formula unit, energy above the lowest 4 meV/atom
   K: 14 H at 2.64–3.35 Å, 4 B at 3.11–3.58 Å
   Sc: 12 H at 2.09–2.22 Å, 4 B at 2.29–2.32 Å
   B: 4 H at 1.19–1.24 Å, 1 Sc at 2.29–2.32 Å, 0 to 2 K at 3.11–3.58 Å
   H: 1 B at 1.19–1.24 Å, 0 to 1 Sc at 2.09–2.22 Å, 0 to 2 K at 2.64–3.35 Å

2) P1, 211.5 Å³ per formula unit, energy above the lowest 0 meV/atom
   K: 14 to 16 H at 2.65–3.49 Å, 6 to 7 B at 3.18–3.58 Å
   Sc: 12 H at 2.11–2.26 Å, 4 B at 2.29–2.32 Å
   B: 4 H at 1.19–1.24 Å, 1 Sc at 2.29–2.32 Å, 1 to 2 K at 3.18–3.58 Å
   H: 1 B at 1.19–1.24 Å, 0 to 1 Sc at 2.11–2.26 Å, 0 to 2 K at 2.65–3.49 Å

* * *

## QScB2O6, Q = Ho, Er, Tm and Yb, space group R-3 (No. 148) (±3 kJ/mol per atom)

| compound | a (Å) | c (Å) | formation energy (kJ/mol) |
| --- | --- | --- | --- |
| HoScB2O6 | 4.853 | 15.870 | −3314 |
| ErScB2O6 | 4.846 | 15.820 | −3319 |
| TmScB2O6 | 4.836 | 15.777 | −3318 |
| YbScB2O6 | 4.830 | 15.723 | −3253 |

* * *

## Polymorphs of ScB2 (±1.9 kJ/mol)

A) Cm, 33.3 Å³ per formula unit, energy above the lowest 207.9 kJ/mol
   Sc: 11 B at 2.41–2.87 Å, 6 Sc at 2.70–4.15 Å
   Sc: 12 B at 2.49–3.04 Å, 6 Sc at 2.70–4.15 Å
   B: 3 B at 1.69 Å, 6 Sc at 2.41–3.04 Å
   B: 3 B at 1.69 Å, 5 Sc at 2.55–2.74 Å
   B: 3 B at 1.69 Å, 6 Sc at 2.52–2.99 Å
B) P6/mmm, 29.8 Å³ per formula unit, energy above the lowest 0.0 kJ/mol
   Sc: 12 B at 2.52 Å, 8 Sc at 3.14–3.50 Å
   B: 3 B at 1.81 Å, 6 Sc at 2.52 Å

* * *

## Crystal structures (±0.05 eV/atom)

Ba6MgSc2C2O6F14
Space group P1 (No. 1), 31 atoms in the conventional cell
Cell: a = 6.318 Å, b = 8.594 Å, c = 9.440 Å, α = 95.22 °, β = 100.58 °, γ = 92.50 °
Ba ×1 at 0.3524 0.1284 0.3318; neighbours 6 F at 2.52–2.97 Å, 3 O at 2.86–3.59 Å
Ba ×1 at 0.8113 0.3854 0.1425; neighbours 7 F at 2.52–3.25 Å, 2 O at 2.78–3.42 Å
Ba ×1 at 0.2023 0.6018 0.8525; neighbours 7 F at 2.53–3.08 Å, 3 O at 2.97–3.46 Å
Ba ×1 at 0.7744 0.9078 0.1028; neighbours 10 F at 2.64–3.33 Å
Ba ×1 at 0.2475 0.0877 0.8858; neighbours 11 F at 2.54–3.50 Å
Ba ×1 at 0.6686 0.8476 0.6359; neighbours 6 F at 2.54–3.03 Å, 3 O at 2.78–2.84 Å
Mg ×1 at 0.9332 0.2244 0.4775; neighbours 1 F at 1.98 Å, 2 O at 2.11–2.18 Å
Sc ×1 at 0.3004 0.7006 0.2593; neighbours 5 F at 1.98–2.12 Å, 2 O at 2.22–2.44 Å
Sc ×1 at 0.6865 0.2836 0.7438; neighbours 5 F at 2.00–2.10 Å, 2 O at 2.18–2.29 Å
C ×1 at 0.2182 0.5190 0.4699; neighbours 3 O at 1.28–1.31 Å
C ×1 at 0.7186 0.4927 0.5538; neighbours 3 O at 1.24–1.32 Å
O ×1 at 0.1553 0.4280 0.5558; neighbours 1 C at 1.28 Å, 1 Mg at 2.18 Å, 2 Ba at 3.01–3.59 Å
O ×1 at 0.6619 0.3418 0.5216; neighbours 1 C at 1.32 Å, 1 Mg at 2.11 Å, 1 Sc at 2.18 Å, 1 Ba at 2.86 Å
O ×1 at 0.1993 0.4748 0.3312; neighbours 1 C at 1.31 Å, 1 Sc at 2.22 Å, 2 Ba at 2.78–3.17 Å
O ×1 at 0.3038 0.6567 0.5116; neighbours 1 C at 1.28 Å, 1 Sc at 2.44 Å, 2 Ba at 2.78–3.46 Å
O ×1 at 0.7397 0.5810 0.4603; neighbours 1 C at 1.24 Å, 2 Ba at 2.80–3.42 Å
O ×1 at 0.7515 0.5344 0.6925; neighbours 1 C at 1.30 Å, 1 Sc at 2.29 Å, 2 Ba at 2.84–2.97 Å
F ×1 at 0.4701 0.8276 0.8452; neighbours 4 Ba at 2.53–2.82 Å
F ×1 at 0.3317 0.8609 0.1054; neighbours 1 Sc at 2.12 Å, 4 Ba at 2.81–3.08 Å
F ×1 at 0.6937 0.1103 0.8756; neighbours 1 Sc at 2.02 Å, 5 Ba at 2.84–3.50 Å
F ×1 at 0.5253 0.1655 0.1158; neighbours 4 Ba at 2.52–2.78 Å
F ×1 at 0.5469 0.8538 0.3584; neighbours 1 Sc at 2.02 Å, 3 Ba at 2.60–3.09 Å
F ×1 at 0.4785 0.3718 0.8616; neighbours 1 Sc at 2.00 Å, 3 Ba at 2.69–3.06 Å
F ×1 at 0.0303 0.6353 0.0975; neighbours 1 Sc at 2.09 Å, 3 Ba at 2.61–2.91 Å
F ×1 at 0.4851 0.5835 0.1333; neighbours 1 Sc at 2.05 Å, 3 Ba at 2.72–3.33 Å
F ×1 at 0.1031 0.8590 0.3145; neighbours 1 Sc at 1.98 Å, 2 Ba at 2.68–2.72 Å
F ×1 at 0.9174 0.1468 0.6666; neighbours 1 Mg at 1.98 Å, 1 Sc at 2.10 Å, 2 Ba at 2.75–2.92 Å
F ×1 at 0.0577 0.1425 0.1031; neighbours 4 Ba at 2.58–2.70 Å
F ×1 at 0.9774 0.8466 0.8516; neighbours 4 Ba at 2.55–2.91 Å
F ×1 at 0.9587 0.3593 0.8918; neighbours 1 Sc at 2.05 Å, 3 Ba at 2.63–3.03 Å
F ×1 at 0.4490 0.1200 0.6295; neighbours 1 Sc at 2.08 Å, 3 Ba at 2.77–2.96 Å
Volume 500.8 Å³ per formula unit, formation energy -3.476 eV/atom

YbAu2Ga
Space group Fm-3m (No. 225), 16 atoms in the conventional cell
Cell: a = 6.709 Å
Yb ×4 at 0.5000 0.0000 0.5000; neighbours 8 Au at 2.91 Å, 6 Ga at 3.35 Å
Ga ×4 at 0.5000 0.0000 0.0000; neighbours 8 Au at 2.91 Å, 6 Yb at 3.35 Å
Au ×8 at 0.7500 0.7500 0.2500; neighbours 4 Yb at 2.91 Å, 4 Ga at 2.91 Å, 6 Au at 3.35 Å
Volume 75.5 Å³ per formula unit, formation energy -0.515 eV/atom
Same arrangement of atoms: MgTm2Ru, CaLuPd2, YbAu2Zn, BeVRu2

* * *

## BaX2Sc2O7, X = Pr, Nd, Sm, Eu and Gd, space group P4_2/mnm (No. 136) (±0.03 eV per atom)

BaPr2Sc2O7: a 5.784 Å; c 20.258 Å; volume per formula unit 169.4 Å³; formation energy from the elements -45.24 eV per formula unit. BaNd2Sc2O7: a 5.779 Å; c 20.151 Å; volume per formula unit 168.2 Å³; formation energy from the elements -45.29 eV per formula unit. BaSm2Sc2O7: a 5.770 Å; c 19.956 Å; volume per formula unit 166.1 Å³; formation energy from the elements -45.25 eV per formula unit. BaEu2Sc2O7: a 5.767 Å; c 19.884 Å; volume per formula unit 165.3 Å³; formation energy from the elements -43.51 eV per formula unit. BaGd2Sc2O7: a 5.757 Å; c 19.827 Å; volume per formula unit 164.3 Å³; formation energy from the elements -45.38 eV per formula unit.